## Polymorphs of K (computed, ±0.15 kcal/mol)

1) I4/mmm, 70.5 Å³ per formula unit, relative energy 0.0 kcal/mol
   K: 12 K at 4.62–4.64 Å
2) Pm-3n, 70.8 Å³ per formula unit, relative energy 0.4 kcal/mol
   K: 12 K at 4.63 Å
   K: 14 K at 4.14–5.07 Å
3) Pm-3m, 76.3 Å³ per formula unit, relative energy 2.5 kcal/mol
   K: 6 K at 4.24 Å

---

## Polymorphs of K12MgPb4O10 (±17 kJ/mol)

1) P1, 603.0 Å³ per formula unit, relative energy 0.0 kJ/mol
   K: 2 to 5 O at 2.52–3.47 Å
   Mg: 4 O at 1.96–2.04 Å
   Pb: 2 to 3 O at 2.12–2.30 Å
   O: 1 to 2 Pb at 2.12–2.30 Å, 4 to 6 K at 2.52–3.47 Å, 0 to 1 Mg at 1.96–2.04 Å
2) P1, 636.3 Å³ per formula unit, relative energy 135.4 kJ/mol
   K: 3 to 5 O at 2.54–3.14 Å
   Mg: 1 O at 1.92 Å
   Pb: 3 O at 2.10–2.31 Å
   O: 1 to 2 Pb at 2.10–2.31 Å, 4 to 5 K at 2.54–3.14 Å, 0 to 1 Mg at 1.92 Å

---

## Polymorphs of K2AgVS4 (±5 kJ/mol)

A) Fddd, 201.9 Å³ per formula unit, relative energy 0.0 kJ/mol
   K: 8 S at 3.22–3.68 Å
   V: 4 S at 2.17 Å
   Ag: 4 S at 2.50 Å
   S: 1 V at 2.17 Å, 1 Ag at 2.50 Å, 4 K at 3.22–3.68 Å

B) C2/c, 201.8 Å³ per formula unit, relative energy 0.0 kJ/mol
   K: 8 S at 3.22–3.70 Å
   V: 4 S at 2.17 Å
   Ag: 4 S at 2.50 Å
   S: 1 V at 2.17 Å, 1 Ag at 2.50 Å, 4 K at 3.22–3.70 Å
   S: 1 V at 2.18 Å, 1 Ag at 2.50 Å, 4 K at 3.22–3.66 Å

---

## Polymorphs of K2AuHg (±0.6 kcal/mol)

A) Fm-3m, 126.8 Å³ per formula unit, energy above the lowest 1.1 kcal/mol; a = 7.975 Å
   K (0.250, 0.750, 0.250): 4 Au at 3.45 Å, 4 Hg at 3.45 Å, 6 K at 3.99 Å
   Hg (0.000, 0.500, 0.000): 8 K at 3.45 Å
   Au (0.000, 0.000, 0.000): 8 K at 3.45 Å
B) Imm2, 141.9 Å³ per formula unit, energy above the lowest 0.0 kcal/mol; a = 4.552 Å, b = 9.500 Å, c = 6.561 Å
   K (0.500, 0.802, 0.315): 3 Au at 3.31–3.37 Å, 4 Hg at 3.67–3.83 Å, 7 K at 3.75–4.55 Å
   Hg (0.500, 0.000, 0.805): 2 Au at 2.85 Å, 8 K at 3.67–3.83 Å
   Au (0.000, 0.000, 0.066): 2 Hg at 2.85 Å, 6 K at 3.31–3.37 Å